Crystal structures (calculated, machine-learned potential, ±0.05 eV/atom)

BaInGa
Space group C2/m (No. 12), 12 atoms in the conventional cell
Cell: a = 11.568 Å, b = 5.014 Å, c = 8.134 Å, β = 134.24 °
Ba ×4 at 0.7503 0.0000 0.8052; neighbours 6 Ga at 3.38–3.72 Å, 6 In at 3.40–3.80 Å, 6 Ba at 4.04–5.01 Å
In ×4 at 0.0756 0.5000 0.2427; neighbours 3 Ga at 2.91–2.96 Å, 1 In at 3.00 Å, 6 Ba at 3.40–3.80 Å
Ga ×4 at 0.0677 0.0000 0.4155; neighbours 1 Ga at 2.71 Å, 3 In at 2.91–2.96 Å, 6 Ba at 3.38–3.72 Å
Volume 84.5 Å³ per formula unit, formation energy -0.568 eV/atom

---

SrMn2Si
Space group F-43m (No. 216), 16 atoms in the conventional cell
Cell: a = 6.954 Å
Sr ×4 at 0.0000 0.0000 0.0000; neighbours 10 Mn at 3.01–3.48 Å, 4 Si at 3.01 Å
Mn ×4 at 0.2500 0.2500 0.2500; neighbours 4 Mn at 3.01 Å, 4 Sr at 3.01 Å
Mn ×4 at 0.5000 0.5000 0.5000; neighbours 4 Si at 3.01 Å, 4 Mn at 3.01 Å, 6 Sr at 3.48 Å
Si ×4 at 0.7500 0.2500 0.2500; neighbours 4 Sr at 3.01 Å, 4 Mn at 3.01 Å
Volume 84.1 Å³ per formula unit, formation energy 0.302 eV/atom

---

Na6In4Si5Ge4S7O48
Space group P1 (No. 1), 222 atoms in the conventional cell
Cell: a = 8.658 Å, b = 14.573 Å, c = 22.066 Å, α = 91.12 °, β = 90.17 °, γ = 90.12 °
Na: neighbours 5 to 9 O at 2.20–3.03 Å
In: neighbours 6 to 7 O at 1.98–2.78 Å
Si: neighbours 4 O at 1.56–1.68 Å
Ge: neighbours 4 to 6 O at 1.70–2.21 Å
S: neighbours 4 O at 1.42–1.54 Å
O: neighbours 0 to 1 S at 1.42–1.54 Å, 0 to 1 In at 1.98–2.78 Å, 0 to 3 Na at 2.20–3.03 Å, 0 to 1 Ge at 1.70–2.21 Å, 0 to 1 Si at 1.56–1.68 Å
Volume 927.8 Å³ per formula unit, formation energy -2.052 eV/atom

---

Li2GaSn
Space group I4/mmm (No. 139), 8 atoms in the conventional cell
Cell: a = 4.104 Å, c = 8.387 Å
Li ×4 at 0.0000 0.5000 0.7500; neighbours 4 Li at 2.90 Å, 4 Sn at 2.93 Å, 4 Ga at 2.93 Å
Ga ×2 at 0.0000 0.0000 0.0000; neighbours 4 Sn at 2.90 Å, 8 Li at 2.93 Å
Sn ×2 at 0.5000 0.5000 0.0000; neighbours 4 Ga at 2.90 Å, 8 Li at 2.93 Å
Volume 70.6 Å³ per formula unit, formation energy -0.309 eV/atom